Relaxed crystal structures (computed, from a machine-learned potential, ±0.05 eV per atom)

### Er2Fe17
Space group P6_3/mmc (No. 194), 38 atoms in the conventional cell
Cell: a = 8.459 Å, c = 8.252 Å
Er ×2 at 0.0000 0.0000 0.7500
Er ×2 at 0.6667 0.3333 0.2500
Fe ×4 at 0.6667 0.3333 0.8938
Fe ×6 at 0.5000 0.0000 0.0000
Fe ×12 at 0.3692 0.0405 0.7500
Fe ×12 at 0.8344 0.6688 0.0175
Volume 255.7 Å³ per formula unit, formation energy 0.07 eV per formula unit

---

### ErFe2
Space group Fd-3m (No. 227), 24 atoms in the conventional cell, origin choice 2
Cell: a = 7.248 Å
Er ×8 at 0.3750 0.8750 0.8750
Fe ×16 at 0.5000 0.7500 0.2500
Volume 47.6 Å³ per formula unit, formation energy -0.29 eV per formula unit

---

### ErFe2
Space group P6_3/mmc (No. 194), 12 atoms in the conventional cell
Cell: a = 5.137 Å, c = 8.369 Å
Er ×4 at 0.3333 0.6667 0.4374
Fe ×2 at 0.0000 0.0000 0.5000
Fe ×6 at 0.8343 0.1657 0.2500
Volume 47.8 Å³ per formula unit, formation energy -0.24 eV per formula unit

---

### ErFe6Ga6
Space group Immm (No. 71), 26 atoms in the conventional cell
Cell: a = 5.011 Å, b = 8.463 Å, c = 8.623 Å
Er ×2 at 0.0000 0.0000 0.5000
Ga ×4 at 0.0000 0.3334 0.5000
Ga ×4 at 0.5000 0.5000 0.6561
Ga ×4 at 0.0000 0.5000 0.1831
Fe ×4 at 0.5000 0.7574 0.5000
Fe ×8 at 0.2500 0.2500 0.2500
Volume 182.9 Å³ per formula unit, formation energy -4.23 eV per formula unit

---

### ErFe6Ga6
Space group Fmmm (No. 69), 52 atoms in the conventional cell
Cell: a = 5.180 Å, b = 11.990 Å, c = 12.156 Å
Er ×4 at 0.0000 0.5000 0.0000
Ga ×8 at 0.7500 0.7500 0.5000
Ga ×16 at 0.0000 0.8328 0.6835
Fe ×16 at 0.5000 0.6030 0.8927
Fe ×8 at 0.7500 0.0000 0.7500
Volume 188.7 Å³ per formula unit, formation energy -2.50 eV per formula unit

---

### ErFe2Ge2
Space group I4/mmm (No. 139), 10 atoms in the conventional cell
Cell: a = 3.885 Å, c = 10.714 Å
Er ×2 at 0.0000 0.0000 0.0000
Fe ×4 at 0.5000 0.0000 0.7500
Ge ×4 at 0.0000 0.0000 0.6149
Volume 80.9 Å³ per formula unit, formation energy -2.53 eV per formula unit

Relaxed crystal structure

### Er9Fe10Ge10
Space group Immm (No. 71), 58 atoms in the conventional cell
Cell: a = 5.349 Å, b = 13.272 Å, c = 13.961 Å
Er ×8 at 0.5000 0.1468 0.8648; neighbours 7 Ge at 2.92–3.07 Å, 4 Fe at 3.08–3.23 Å, 6 Er at 3.40–3.90 Å
Er ×4 at 0.5000 0.5000 0.3057; neighbours 6 Ge at 2.79–3.02 Å, 5 Fe at 2.94–3.14 Å, 6 Er at 3.41–3.95 Å
Er ×4 at 0.0000 0.2166 0.0000; neighbours 6 Ge at 2.85–3.17 Å, 4 Fe at 3.15 Å, 7 Er at 3.40–3.95 Å
Er ×2 at 0.0000 0.5000 0.0000; neighbours 6 Ge at 2.92–3.50 Å, 12 Fe at 2.99–3.19 Å, 2 Er at 3.76 Å
Fe ×16 at 0.7460 0.6446 0.1546; neighbours 4 Ge at 2.46–2.55 Å, 3 Fe at 2.47–2.72 Å, 5 Er at 3.08–3.23 Å
Fe ×4 at 0.5000 0.5000 0.0952; neighbours 5 Fe at 2.47–2.66 Å, 4 Ge at 2.62–3.11 Å, 3 Er at 2.94–2.99 Å
Ge ×4 at 0.7488 0.5000 0.5000; neighbours 2 Ge at 2.66–2.69 Å, 8 Er at 3.02–3.17 Å
Ge ×8 at 0.0000 0.2102 0.7958; neighbours 4 Fe at 2.46–2.53 Å, 5 Er at 2.79–2.96 Å
Ge ×4 at 0.0000 0.5000 0.2091; neighbours 6 Fe at 2.47–3.11 Å, 5 Er at 2.92–2.99 Å
Ge ×4 at 0.5000 0.3295 0.0000; neighbours 6 Fe at 2.55–2.62 Å, 6 Er at 3.07–3.50 Å
Volume 495.5 Å³ per formula unit, formation energy -17.33 eV per formula unit